## Relaxed crystal structures (calculated, from a machine-learned potential, ±0.7 kcal/mol per atom)

SbO2
Space group Pm (No. 6), 12 atoms in the conventional cell
Cell: a = 5.542 Å, b = 6.132 Å, c = 6.424 Å, β = 112.55 °
Sb ×1; neighbours 3 O at 1.98–2.11 Å
Sb ×1; neighbours 3 O at 1.99–2.05 Å
Sb ×2; neighbours 6 O at 1.95–2.11 Å
O ×2; neighbours 2 Sb at 1.95–1.98 Å
O ×1; neighbours 2 Sb at 1.96 Å
O ×2; neighbours 2 Sb at 1.96–1.99 Å
O ×1; neighbours 2 Sb at 1.97 Å
O ×1; neighbours 3 Sb at 2.05–2.11 Å
O ×1; neighbours 3 Sb at 2.07–2.11 Å
Volume 50.4 Å³ per formula unit, formation energy -95 kcal/mol

LiAlGeO5
Space group Pna2_1 (No. 33), 32 atoms in the conventional cell
Cell: a = 10.667 Å, b = 8.225 Å, c = 5.098 Å
Li ×4; neighbours 4 O at 1.89–2.24 Å
Al ×4; neighbours 4 O at 1.73–1.77 Å
Ge ×4; neighbours 4 O at 1.72–1.75 Å
O ×4; neighbours 1 Ge at 1.72 Å, 1 Al at 1.73 Å
O ×4; neighbours 1 Ge at 1.74 Å, 1 Al at 1.74 Å, 1 Li at 1.89 Å
O ×4; neighbours 1 Ge at 1.75 Å, 1 Al at 1.76 Å, 1 Li at 1.90 Å
O ×4; neighbours 1 Ge at 1.74 Å, 1 Al at 1.77 Å, 1 Li at 1.91 Å
O ×4; neighbours 1 Li at 2.24 Å
Volume 111.8 Å³ per formula unit, formation energy -367 kcal/mol

OsTa2Se6
Space group P1 (No. 1), 18 atoms in the conventional cell
Cell: a = 6.061 Å, b = 8.592 Å, c = 8.612 Å, α = 96.30 °, β = 107.73 °, γ = 108.86 °
Ta ×1; neighbours 6 Se at 2.50–2.76 Å, 1 Os at 2.89 Å
Ta ×1; neighbours 6 Se at 2.44–2.70 Å
Ta ×1; neighbours 6 Se at 2.50–2.73 Å
Ta ×1; neighbours 6 Se at 2.50–2.75 Å
Os ×1; neighbours 5 Se at 2.38–2.61 Å
Os ×1; neighbours 6 Se at 2.52–2.59 Å, 1 Ta at 2.89 Å
Se ×1; neighbours 1 Os at 2.39 Å, 2 Ta at 2.54–2.67 Å
Se ×1; neighbours 2 Os at 2.41–2.54 Å, 1 Ta at 2.53 Å
Se ×1; neighbours 2 Ta at 2.50–2.71 Å, 1 Os at 2.56 Å
Se ×1; neighbours 1 Os at 2.52 Å, 2 Ta at 2.53 Å
Se ×1; neighbours 2 Os at 2.57–2.61 Å, 2 Ta at 2.75 Å
Se ×1; neighbours 2 Ta at 2.50–2.56 Å, 1 Os at 2.55 Å
Se ×1; neighbours 3 Ta at 2.50–2.64 Å
Se ×1; neighbours 2 Ta at 2.44–2.56 Å
Se ×1; neighbours 3 Ta at 2.55–2.63 Å
Se ×1; neighbours 1 Os at 2.53 Å, 2 Ta at 2.70–2.73 Å
Se ×1; neighbours 2 Os at 2.38–2.59 Å, 1 Ta at 2.66 Å
Se ×1; neighbours 2 Ta at 2.50 Å
Volume 196.7 Å³ per formula unit, formation energy -115 kcal/mol